Lowest-energy products of mixtures of solids, 0 K (computed, machine-learned potential)

NiTe + CaTe: no products of lower energy found
3 PtO2 + 4 Ac ⟶ 3 Pt + 2 Ac2O3   -725 ± 6 kcal/mol

---

FeF3 + Tl → TlFeF3   -15 ± 2 kcal/mol
3 MnCl2 + 2 Pm → 3 Mn + 2 PmCl3   -109 ± 5 kcal/mol
ScCl3 + MoCl6: no products of lower energy found
PtS + Nd2S3: no products of lower energy found

---

2 CrO3 + 2 TcO2 = Cr2O3 + Tc2O7   -123 ± 20 kJ/mol
HoN + LaN: no products of lower energy found
Yb2O3 + Nb: no products of lower energy found
GaI3 + AsI3: no products of lower energy found

---

IrO2 + 2 Mn -> Ir + 2 MnO   -538 ± 10 kJ/mol
AsCl5 + SrCl2: no products of lower energy found